Crystal structure (calculated, from a machine-learned potential, ±0.05 eV per atom)

### Al2H16S3O20
Space group P2_1/c (No. 14), 164 atoms in the conventional cell
Cell: a = 7.336 Å, b = 21.898 Å, c = 9.544 Å, β = 91.20 °
Al ×4 at 0.8048 0.8520 0.5499
Al ×4 at 0.7753 0.3964 0.5000
H ×4 at 0.9912 0.2612 0.8952
H ×4 at 0.0006 0.0432 0.8570
H ×4 at 0.9145 0.4212 0.9591
H ×4 at 0.8814 0.1390 0.5466
H ×4 at 0.8451 0.7391 0.5011
H ×4 at 0.8458 0.9961 0.9037
H ×4 at 0.7700 0.6137 0.8004
H ×4 at 0.7350 0.9659 0.5113
H ×4 at 0.7191 0.3064 0.6623
H ×4 at 0.6485 0.6740 0.8066
H ×4 at 0.6221 0.9450 0.6436
H ×4 at 0.5570 0.7783 0.6397
H ×4 at 0.5264 0.3238 0.5865
H ×4 at 0.5611 0.9301 0.9848
H ×4 at 0.5277 0.0415 0.8775
H ×4 at 0.4732 0.8204 0.5207
S ×4 at 0.8340 0.8636 0.8807
S ×4 at 0.7280 0.4880 0.7596
S ×4 at 0.6953 0.1972 0.7467
O ×4 at 0.9983 0.3579 0.5316
O ×4 at 0.9769 0.1128 0.5075
O ×4 at 0.9123 0.7742 0.5386
O ×4 at 0.8866 0.8525 0.7350
O ×4 at 0.8820 0.0390 0.9030
O ×4 at 0.8066 0.4386 0.6736
O ×4 at 0.8083 0.2513 0.7742
O ×4 at 0.7982 0.5470 0.7095
O ×4 at 0.7877 0.4777 0.9055
O ×4 at 0.7667 0.1447 0.8275
O ×4 at 0.7532 0.9240 0.8939
O ×4 at 0.7439 0.6501 0.8567
O ×4 at 0.7024 0.9306 0.5699
O ×4 at 0.7000 0.1800 0.5977
O ×4 at 0.7085 0.8161 0.9265
O ×4 at 0.6568 0.3331 0.5935
O ×4 at 0.5749 0.8171 0.5896
O ×4 at 0.5509 0.0667 0.9611
O ×4 at 0.5287 0.4884 0.7483
O ×4 at 0.5052 0.2105 0.7846
Volume 383.2 Å³ per formula unit, formation energy -64.46 eV per formula unit